Relaxed crystal structures (computed, machine-learned potential, ±0.03 eV/atom)

Cu3As2O8
Space group P2_1/c (No. 14), 26 atoms in the conventional cell
Cell: a = 5.381 Å, b = 11.595 Å, c = 5.061 Å, β = 111.85 °
Cu ×4 at 0.3555 0.1641 0.7467
Cu ×2 at 0.0000 0.5000 0.5000
As ×4 at 0.7633 0.1145 0.3885
O ×4 at 0.2324 0.4898 0.2906
O ×4 at 0.4906 0.1872 0.1706
O ×4 at 0.7211 0.4164 0.1940
O ×4 at 0.0401 0.3165 0.9026
Volume 146.5 Å³ per formula unit, formation energy -1.223 eV/atom

Cu2As2O7
Space group C2/m (No. 12), 22 atoms in the conventional cell
Cell: a = 7.076 Å, b = 8.229 Å, c = 4.842 Å, β = 110.20 °
Cu ×4 at 0.5000 0.1869 0.5000
As ×4 at 0.2102 0.0000 0.9051
O ×8 at 0.2116 0.1671 0.7160
O ×2 at 0.0000 0.0000 0.0000
O ×4 at 0.3995 0.0000 0.2317
Volume 132.3 Å³ per formula unit, formation energy -1.247 eV/atom

CuPbAsO4
Space group P-1 (No. 2), 14 atoms in the conventional cell
Cell: a = 4.812 Å, b = 5.815 Å, c = 8.005 Å, α = 78.35 °, β = 75.36 °, γ = 84.11 °
Cu ×2 at 0.3676 0.8036 0.9958
As ×2 at 0.5757 0.7980 0.3153
Pb ×2 at 0.0600 0.2912 0.3249
O ×2 at 0.7641 0.0311 0.1943
O ×2 at 0.2249 0.3740 0.5591
O ×2 at 0.4956 0.3694 0.8178
O ×2 at 0.7311 0.0947 0.5626
Volume 106.0 Å³ per formula unit, formation energy -1.296 eV/atom

Cu2PbAs2O10
Space group C2/m (No. 12), 30 atoms in the conventional cell
Cell: a = 9.152 Å, b = 6.087 Å, c = 7.926 Å, β = 120.24 °
Cu ×4 at 0.7500 0.2500 0.0000
As ×4 at 0.4185 0.0000 0.7128
Pb ×2 at 0.5000 0.5000 0.5000
O ×4 at 0.6728 0.5000 0.0613
O ×4 at 0.7202 0.0000 0.5237
O ×4 at 0.8196 0.5000 0.8409
O ×8 at 0.5479 0.2271 0.7670
Volume 190.7 Å³ per formula unit, formation energy -0.829 eV/atom

CuPbAsO5
Space group P2_12_12_1 (No. 19), 32 atoms in the conventional cell
Cell: a = 5.913 Å, b = 8.042 Å, c = 8.871 Å
Cu ×4 at 0.2473 0.2422 0.4953
As ×4 at 0.4881 0.1222 0.7884
Pb ×4 at 0.5390 0.1304 0.1582
O ×4 at 0.5052 0.1416 0.4324
O ×4 at 0.2370 0.3590 0.3107
O ×4 at 0.7542 0.3846 0.3260
O ×4 at 0.5123 0.9535 0.8962
O ×4 at 0.4452 0.2863 0.9018
Volume 105.5 Å³ per formula unit, formation energy -1.129 eV/atom

Cu4PbAs3O12
Space group P-1 (No. 2), 40 atoms in the conventional cell
Cell: a = 5.190 Å, b = 8.360 Å, c = 11.347 Å, α = 90.29 °, β = 90.00 °, γ = 93.68 °
Cu ×2 at 0.7286 0.9429 0.0253
Cu ×1 at 0.5000 0.5000 0.0000
Cu ×1 at 0.5000 0.0000 0.5000
Cu ×2 at 0.0170 0.7063 0.8316
Cu ×2 at 0.0345 0.0811 0.6798
As ×2 at 0.5222 0.9029 0.7683
As ×2 at 0.0380 0.7290 0.5510
As ×2 at 0.9552 0.3400 0.8891
Pb ×2 at 0.5013 0.4588 0.6692
O ×2 at 0.6758 0.9713 0.6448
O ×2 at 0.3679 0.7203 0.7611
O ×2 at 0.7667 0.8924 0.8647
O ×2 at 0.3064 0.0361 0.8093
O ×2 at 0.8268 0.7523 0.4415
O ×2 at 0.1841 0.9158 0.5812
O ×2 at 0.8819 0.6593 0.6734
O ×2 at 0.2730 0.6092 0.5145
O ×2 at 0.8655 0.2416 0.7659
O ×2 at 0.8557 0.2414 0.0113
O ×2 at 0.7832 0.5087 0.8860
O ×2 at 0.2720 0.3981 0.8816
Volume 245.7 Å³ per formula unit, formation energy -1.252 eV/atom

Cu7Pb2As6O24
Space group P-1 (No. 2), 39 atoms in the conventional cell
Cell: a = 5.132 Å, b = 8.318 Å, c = 11.241 Å, α = 90.23 °, β = 90.46 °, γ = 93.00 °
Cu ×2 at 0.9833 0.2814 0.1652
Cu ×2 at 0.9664 0.9187 0.3216
Cu ×1 at 0.0000 0.0000 0.0000
Cu ×1 at 0.5000 0.5000 0.0000
Cu ×1 at 0.5000 0.0000 0.5000
As ×2 at 0.0278 0.6600 0.1161
As ×2 at 0.9689 0.2708 0.4479
As ×2 at 0.4842 0.0826 0.2194
Pb ×2 at 0.5014 0.4612 0.6686
O ×2 at 0.8797 0.2203 0.0002
O ×2 at 0.7669 0.9027 0.8770
O ×2 at 0.3757 0.7286 0.7744
O ×2 at 0.8189 0.0852 0.4203
O ×2 at 0.6690 0.9776 0.6521
O ×2 at 0.7096 0.6050 0.1223
O ×2 at 0.2656 0.6068 0.5130
O ×2 at 0.1923 0.2454 0.5548
O ×2 at 0.8867 0.6596 0.6780
O ×2 at 0.8704 0.2542 0.7567
O ×2 at 0.1977 0.4909 0.1031
O ×2 at 0.2864 0.0436 0.8176
Volume 479.1 Å³ per formula unit, formation energy -1.283 eV/atom

CuPbAs2O7
Space group P2_1/c (No. 14), 44 atoms in the conventional cell
Cell: a = 5.540 Å, b = 8.365 Å, c = 13.925 Å, β = 111.71 °
Cu ×4 at 0.8154 0.8651 0.1171
As ×4 at 0.8361 0.1908 0.0083
As ×4 at 0.9084 0.4734 0.1581
Pb ×4 at 0.4826 0.6836 0.2759
O ×4 at 0.0011 0.1620 0.3473
O ×4 at 0.3435 0.9511 0.3058
O ×4 at 0.8257 0.8793 0.2622
O ×4 at 0.8603 0.6499 0.4842
O ×4 at 0.1702 0.6042 0.9647
O ×4 at 0.2195 0.9006 0.8943
O ×4 at 0.4051 0.6741 0.6052
Volume 149.9 Å³ per formula unit, formation energy -1.377 eV/atom